Relaxed crystal structures (computed, ±0.7 kcal/mol per atom)

### ZnBiSnO5
Space group Pca2_1 (No. 29), 64 atoms in the conventional cell
Cell: a = 14.982 Å, b = 5.187 Å, c = 10.239 Å
Zn ×4 at 0.5718 0.3112 0.3753; neighbours 4 O at 2.00–2.07 Å
Zn ×4 at 0.5640 0.7702 0.1071; neighbours 6 O at 1.98–2.24 Å
Sn ×4 at 0.4350 0.8364 0.3547; neighbours 7 O at 2.03–2.26 Å
Sn ×4 at 0.5627 0.7316 0.6108; neighbours 6 O at 2.01–2.15 Å
Bi ×4 at 0.7506 0.7643 0.8695; neighbours 6 O at 2.02–2.23 Å
Bi ×4 at 0.2416 0.7263 0.1613; neighbours 6 O at 2.17–2.81 Å
O ×4 at 0.3178 0.5680 0.3252; neighbours 2 Bi at 2.06–2.19 Å, 1 Sn at 2.26 Å
O ×4 at 0.9748 0.0190 0.9881; neighbours 2 Sn at 2.03–2.14 Å, 2 Zn at 2.03–2.11 Å
O ×4 at 0.8161 0.0970 0.8342; neighbours 2 Bi at 2.02–2.17 Å, 1 Zn at 2.06 Å
O ×4 at 0.6578 0.9434 0.7251; neighbours 2 Sn at 2.15–2.23 Å, 2 Bi at 2.23–2.37 Å
O ×4 at 0.4651 0.6026 0.2024; neighbours 1 Zn at 1.98 Å, 2 Sn at 2.01 Å
O ×4 at 0.5186 0.4561 0.9722; neighbours 2 Sn at 2.06–2.11 Å, 2 Zn at 2.07–2.24 Å
O ×4 at 0.3427 0.4107 0.7347; neighbours 1 Zn at 2.13 Å, 2 Bi at 2.15–2.20 Å
O ×4 at 0.1530 0.0521 0.9848; neighbours 1 Zn at 2.05 Å, 2 Bi at 2.11–2.81 Å, 1 Sn at 2.18 Å
O ×4 at 0.9835 0.0849 0.7391; neighbours 2 Zn at 2.00–2.23 Å, 2 Sn at 2.01–2.13 Å
O ×4 at 0.8268 0.5914 0.0152; neighbours 1 Sn at 2.06 Å, 2 Bi at 2.08–2.57 Å
Volume 99.5 Å³ per formula unit, formation energy -271 kcal/mol

### Sr2Bi2O5
Space group P2_1/m (No. 11), 18 atoms in the conventional cell
Cell: a = 7.355 Å, b = 6.151 Å, c = 7.624 Å, β = 104.57 °
Sr ×2 at 0.6085 0.2500 0.6501; neighbours 6 O at 2.50–2.56 Å
Sr ×2 at 0.6336 0.2500 0.1583; neighbours 7 O at 2.55–2.71 Å
Bi ×2 at 0.1164 0.2500 0.5367; neighbours 3 O at 2.04–2.11 Å
Bi ×2 at 0.1315 0.2500 0.0249; neighbours 3 O at 2.03–2.12 Å
O ×2 at 0.9855 0.7500 0.7483; neighbours 2 Bi at 2.11 Å, 1 Sr at 2.71 Å
O ×4 at 0.3137 0.4892 0.5726; neighbours 1 Bi at 2.04 Å, 3 Sr at 2.50–2.56 Å
O ×4 at 0.3274 0.0107 0.0904; neighbours 1 Bi at 2.03 Å, 3 Sr at 2.50–2.63 Å
Volume 166.9 Å³ per formula unit, formation energy -443 kcal/mol

### SrBi5O9
Space group P1 (No. 1), 15 atoms in the conventional cell
Cell: a = 4.116 Å, b = 6.671 Å, c = 9.581 Å, α = 98.00 °, β = 102.15 °, γ = 90.89 °
Sr ×1 at 0.9892 0.9958 0.9935; neighbours 8 O at 2.53–2.91 Å
Bi ×1 at 0.8815 0.5824 0.6773; neighbours 5 O at 2.08–2.21 Å
Bi ×1 at 0.6632 0.9015 0.3258; neighbours 4 O at 2.02–2.56 Å
Bi ×1 at 0.4749 0.4927 0.9954; neighbours 6 O at 2.16–2.65 Å
Bi ×1 at 0.3162 0.1208 0.6617; neighbours 6 O at 2.08–2.76 Å
Bi ×1 at 0.2143 0.3962 0.3401; neighbours 4 O at 2.03–2.61 Å
O ×1 at 0.7779 0.5753 0.3330; neighbours 3 Bi at 2.17–2.61 Å
O ×1 at 0.8910 0.9078 0.7028; neighbours 3 Bi at 2.15–2.76 Å, 1 Sr at 2.71 Å
O ×1 at 0.0008 0.6047 0.9009; neighbours 3 Bi at 2.08–2.65 Å, 1 Sr at 2.64 Å
O ×1 at 0.8394 0.2634 0.5854; neighbours 3 Bi at 2.18–2.62 Å
O ×1 at 0.5318 0.8560 0.1078; neighbours 2 Bi at 2.02–2.50 Å, 2 Sr at 2.53–2.59 Å
O ×1 at 0.1018 0.0658 0.3073; neighbours 3 Bi at 2.15–2.56 Å, 1 Sr at 2.91 Å
O ×1 at 0.4004 0.4867 0.7153; neighbours 4 Bi at 2.19–2.63 Å
O ×1 at 0.4272 0.1687 0.8857; neighbours 2 Bi at 2.08–2.25 Å, 2 Sr at 2.59–2.68 Å
O ×1 at 0.1479 0.3577 0.1217; neighbours 2 Bi at 2.03–2.24 Å, 1 Sr at 2.56 Å
Volume 254.4 Å³ per formula unit, formation energy -468 kcal/mol

### Sr5Bi3O12
Space group P4/mmm (No. 123), 20 atoms in the conventional cell
Cell: a = 6.041 Å, c = 8.556 Å
Sr ×4 at 0.5000 0.0000 0.7395; neighbours 12 O at 2.96–3.09 Å
Sr ×1 at 0.5000 0.5000 0.5000; neighbours 6 O at 2.26 Å
Bi ×1 at 0.5000 0.5000 0.0000; neighbours 6 O at 2.00–2.13 Å
Bi ×1 at 0.0000 0.0000 0.5000; neighbours 6 O at 2.01–2.14 Å
Bi ×1 at 0.0000 0.0000 0.0000; neighbours 6 O at 2.14 Å
O ×2 at 0.5000 0.5000 0.7663; neighbours 1 Bi at 2.00 Å, 5 Sr at 2.28–3.03 Å
O ×2 at 0.0000 0.0000 0.2501; neighbours 2 Bi at 2.14 Å, 4 Sr at 3.02 Å
O ×4 at 0.7651 0.2349 0.5000; neighbours 1 Bi at 2.01 Å, 5 Sr at 2.26–2.96 Å
O ×4 at 0.2510 0.7490 0.0000; neighbours 2 Bi at 2.13–2.14 Å, 4 Sr at 3.09 Å
Volume 312.3 Å³ per formula unit, formation energy -941 kcal/mol